L2Ti3Si4, L = Tb, Dy, Ho and Er, space group P4_12_12 (No. 92) (calculated, from a machine-learned potential, ±1.2 kcal/mol per atom)

compound: Tb2Ti3Si4, Dy2Ti3Si4, Ho2Ti3Si4, Er2Ti3Si4
a (Å): 7.028, 7.011, 6.997, 6.983
c (Å): 12.937, 12.896, 12.863, 12.827
volume per formula unit (Å³): 159.8, 158.5, 157.4, 156.4
energy of formation (kcal/mol): −172, −174, −176, −176